V2O5 with oxides of group 4 (calculated, ±4 kcal/mol)

element  reaction              energy per formula unit of product (kcal/mol)  change in volume (%)
Ti       TiO2 + V2O5 → TiV2O7  9                                              30.9
Zr       ZrO2 + V2O5 → ZrV2O7  7                                              42.2
Hf       HfO2 + V2O5 → HfV2O7  6                                              41.6

* * *

HgO with oxides of the lanthanides (±0.12 eV)

| element | reaction | energy per formula unit of product (eV) |
| --- | --- | --- |
| La | La2O3 + HgO -> HgLa2O4 | -0.53 |
| Nd | Nd2O3 + HgO -> HgNd2O4 | -0.45 |
| Sm | Sm2O3 + HgO -> HgSm2O4 | -0.36 |
| Eu | Eu2O3 + HgO -> HgEu2O4 | -0.24 |
| Gd | Gd2O3 + HgO -> HgGd2O4 | -0.31 |
| Ho | Ho2O3 + HgO -> HgHo2O4 | -0.19 |

* * *

HgO with oxides of group 6 (±0.1 eV)

| element | reaction | energy per formula unit of product (eV) |
| --- | --- | --- |
| Cr | CrO3 + HgO -> HgCrO4 | -0.41 |
| Mo | MoO3 + HgO -> HgMoO4 | -0.49 |
| W | WO3 + HgO -> HgWO4 | -0.33 |

* * *

HgSe with selenides of group 13 (±20 kJ/mol)

| element | reaction | energy per formula unit of product (kJ/mol) |
| --- | --- | --- |
| Al | Al2Se3 + HgSe ⟶ HgAl2Se4 | -27 |
| Ga | Ga2Se3 + HgSe ⟶ HgGa2Se4 | -25 |
| In | In2Se3 + HgSe ⟶ HgIn2Se4 | -25 |